Hf–Te compounds (computed, from a machine-learned potential, ±0.7 kcal/mol per atom of the compound)

- Hf2Te: Te per Hf 0.50, formation energy per Hf -22 kcal/mol, formation energy per Te -43 kcal/mol
- Hf3Te2: Te per Hf 0.67, formation energy per Hf -28 kcal/mol, formation energy per Te -43 kcal/mol
- Hf5Te4: Te per Hf 0.80, formation energy per Hf -33 kcal/mol, formation energy per Te -42 kcal/mol
- Hf2Te3: Te per Hf 1.50, formation energy per Hf -54 kcal/mol, formation energy per Te -36 kcal/mol
- HfTe2: Te per Hf 2.00, formation energy per Hf -69 kcal/mol, formation energy per Te -34 kcal/mol
- HfTe3: Te per Hf 3.00, formation energy per Hf -70 kcal/mol, formation energy per Te -23 kcal/mol
- HfTe5: Te per Hf 5.00, formation energy per Hf -73 kcal/mol, formation energy per Te -15 kcal/mol

Hf2Te3 + Te -> 2 HfTe2: -28 ± 5 kcal/mol, or -28 per Te
HfTe3 + 2 Te → HfTe5: -2 ± 5 kcal/mol, or -1 per Te

Lowest-energy products of mixtures of solids, 0 K

HfTe2 + La2Te3: no products of lower energy found
GeTe + TiTe2: no products of lower energy found
3 EuS + 3 As2S3 → 4 AsS + Eu3As2S8   -4 ± 11 kcal/mol
PdF4 + RuF3 → PdF3 + RuF4   -23 ± 1.5 kcal/mol
NiTe + Pb → Ni + PbTe   -3 ± 3 kcal/mol
K2Te + Gd: no products of lower energy found
PmI3 + SnI4: no products of lower energy found
CoCl2 + PrCl3: no products of lower energy found

HfTe2 + Na2Te: no products of lower energy found
Ac2O3 + Fe: no products of lower energy found
GdBr3 + W: no products of lower energy found
CeF3 + TbF3: no products of lower energy found
Co2S3 + In2S3: no products of lower energy found
PrF3 + PdF4: no products of lower energy found

Crystal structures (±0.05 eV per atom)

HfTe2Cl12
Space group P1 (No. 1), 90 atoms in the conventional cell
Cell: a = 11.447 Å, b = 11.766 Å, c = 24.127 Å, α = 79.26 °, β = 76.33 °, γ = 60.90 °
Hf: neighbours 6 Cl at 2.31–2.84 Å
Te: neighbours 4 to 5 Cl at 2.26–2.83 Å
Cl: neighbours 0 to 1 Hf at 2.31–2.84 Å, 0 to 2 Te at 2.26–2.83 Å
Volume 458.2 Å³ per formula unit, formation energy -16.54 eV per formula unit

Lu3Ni8Al
Space group P6_3/mmc (No. 194), 24 atoms in the conventional cell
Cell: a = 4.996 Å, c = 15.820 Å
Lu ×4 at 0.6667 0.3333 0.4555; neighbours 9 Ni at 2.80–3.03 Å, 3 Al at 2.97 Å, 4 Lu at 3.21–3.25 Å
Lu ×2 at 0.6667 0.3333 0.2500; neighbours 18 Ni at 2.88–3.19 Å, 2 Lu at 3.25 Å
Al ×2 at 0.0000 0.0000 0.0000; neighbours 6 Ni at 2.46 Å, 6 Lu at 2.97 Å
Ni ×12 at 0.8309 0.6619 0.8753; neighbours 6 Ni at 2.44–2.53 Å, 1 Al at 2.46 Å, 5 Lu at 2.80–3.19 Å
Ni ×2 at 0.6667 0.3333 0.7500; neighbours 9 Ni at 2.44–2.88 Å, 3 Lu at 2.88 Å
Ni ×2 at 0.0000 0.0000 0.7500; neighbours 9 Ni at 2.46–2.88 Å, 3 Lu at 2.88 Å
Volume 171.0 Å³ per formula unit, formation energy -5.72 eV per formula unit
Same arrangement of atoms: Ho3Ni8Al, Er3Ni8Al, Pr3Ni8Al, Tb3Ni8Al

LiV2H2P4O16
Space group P1 (No. 1), 50 atoms in the conventional cell
Cell: a = 7.619 Å, b = 7.791 Å, c = 9.612 Å, α = 90.26 °, β = 113.22 °, γ = 90.60 °
Li ×1 at 0.1250 0.6324 0.7757; neighbours 5 O at 1.89–2.19 Å
Li ×1 at 0.8686 0.3686 0.2228; neighbours 5 O at 1.94–2.08 Å
V ×1 at 0.7325 0.4995 0.7577; neighbours 6 O at 1.74–2.01 Å
V ×1 at 0.2442 0.0178 0.7371; neighbours 6 O at 1.75–2.09 Å
V ×1 at 0.2607 0.5025 0.2509; neighbours 6 O at 1.78–2.01 Å
V ×1 at 0.7443 0.9900 0.2505; neighbours 6 O at 1.79–2.04 Å
P ×1 at 0.7010 0.1439 0.9304; neighbours 4 O at 1.47–1.63 Å
P ×1 at 0.1886 0.3440 0.9299; neighbours 4 O at 1.51–1.55 Å
P ×1 at 0.3025 0.6646 0.5674; neighbours 4 O at 1.49–1.60 Å
P ×1 at 0.1913 0.1485 0.4155; neighbours 4 O at 1.47–1.63 Å
P ×1 at 0.8056 0.8404 0.5706; neighbours 4 O at 1.52–1.57 Å
P ×1 at 0.6892 0.3386 0.4371; neighbours 4 O at 1.49–1.55 Å
P ×1 at 0.8093 0.6497 0.0760; neighbours 4 O at 1.49–1.58 Å
P ×1 at 0.3041 0.8449 0.0662; neighbours 4 O at 1.52–1.55 Å
H ×1 at 0.4708 0.4817 0.9866; neighbours 1 O at 1.02 Å
H ×1 at 0.9638 0.4930 0.4897; neighbours 1 O at 1.02 Å
H ×1 at 0.5359 0.9878 0.5162; neighbours 1 O at 1.02 Å
H ×1 at 0.0322 0.9872 0.0121; neighbours 1 O at 1.01 Å
O ×1 at 0.8534 0.0596 0.8994; neighbours 1 P at 1.47 Å
O ×1 at 0.7842 0.6598 0.9055; neighbours 1 P at 1.58 Å, 1 V at 1.81 Å
O ×1 at 0.6828 0.3358 0.8591; neighbours 1 P at 1.63 Å, 1 V at 1.74 Å
O ×1 at 0.4994 0.0682 0.8469; neighbours 1 P at 1.54 Å, 1 V at 1.85 Å
O ×1 at 0.3449 0.4475 0.9004; neighbours 1 H at 1.02 Å, 1 P at 1.55 Å, 1 Li at 2.19 Å
O ×1 at 0.2647 0.8314 0.8978; neighbours 1 P at 1.53 Å, 1 Li at 1.97 Å, 1 V at 2.09 Å
O ×1 at 0.1786 0.1655 0.8566; neighbours 1 P at 1.54 Å, 1 V at 1.83 Å
O ×1 at 0.0074 0.4429 0.8436; neighbours 1 P at 1.52 Å, 1 Li at 1.96 Å, 1 V at 1.98 Å
O ×1 at 0.5002 0.5694 0.6573; neighbours 1 P at 1.60 Å, 1 V at 1.74 Å
O ×1 at 0.3253 0.8431 0.6419; neighbours 1 P at 1.54 Å, 1 V at 1.88 Å
O ×1 at 0.2223 0.1643 0.5932; neighbours 1 P at 1.63 Å, 1 V at 1.75 Å
O ×1 at 0.1506 0.5665 0.5951; neighbours 1 P at 1.49 Å, 1 Li at 1.89 Å
O ×1 at 0.9993 0.9413 0.6475; neighbours 1 P at 1.57 Å, 1 V at 1.81 Å
O ×1 at 0.8367 0.6677 0.6506; neighbours 1 P at 1.53 Å, 1 V at 2.01 Å, 1 Li at 2.07 Å
O ×1 at 0.3586 0.0631 0.4092; neighbours 1 P at 1.47 Å
O ×1 at 0.2874 0.6759 0.4068; neighbours 1 P at 1.50 Å, 1 V at 1.96 Å
O ×1 at 0.7229 0.3364 0.6030; neighbours 1 P at 1.51 Å, 1 V at 1.93 Å
O ×1 at 0.6503 0.9349 0.6003; neighbours 1 H at 1.02 Å, 1 P at 1.52 Å
O ×1 at 0.1558 0.3299 0.3539; neighbours 1 P at 1.52 Å, 1 V at 2.01 Å, 1 Li at 2.08 Å
O ×1 at 0.0005 0.0489 0.3485; neighbours 1 P at 1.54 Å, 1 V at 1.85 Å
O ×1 at 0.8444 0.4429 0.4072; neighbours 1 H at 1.02 Å, 1 P at 1.55 Å, 1 Li at 1.94 Å
O ×1 at 0.7676 0.8209 0.4037; neighbours 1 P at 1.52 Å, 1 V at 1.94 Å
O ×1 at 0.6828 0.1636 0.3708; neighbours 1 P at 1.49 Å, 1 V at 1.95 Å
O ×1 at 0.4994 0.4340 0.3514; neighbours 1 P at 1.55 Å, 1 V at 1.78 Å
O ×1 at 0.0036 0.5612 0.1579; neighbours 1 P at 1.55 Å, 1 V at 1.87 Å, 1 Li at 2.04 Å
O ×1 at 0.8119 0.8320 0.1281; neighbours 1 P at 1.50 Å, 1 V at 1.91 Å
O ×1 at 0.7346 0.1735 0.0963; neighbours 1 P at 1.53 Å, 1 Li at 1.95 Å, 1 V at 2.04 Å
O ×1 at 0.6626 0.5340 0.0941; neighbours 1 P at 1.49 Å, 1 Li at 2.04 Å
O ×1 at 0.4948 0.9453 0.1483; neighbours 1 P at 1.55 Å, 1 V at 1.79 Å
O ×1 at 0.3256 0.6662 0.1325; neighbours 1 P at 1.52 Å, 1 V at 1.90 Å
O ×1 at 0.2261 0.3259 0.0952; neighbours 1 P at 1.51 Å, 1 V at 1.97 Å
O ×1 at 0.1489 0.9395 0.0968; neighbours 1 H at 1.01 Å, 1 P at 1.52 Å
Volume 262.2 Å³ per formula unit, formation energy -56.16 eV per formula unit

CsFeH3CP2O10
Space group P2_1/c (No. 14), 72 atoms in the conventional cell
Cell: a = 7.989 Å, b = 10.240 Å, c = 12.718 Å, β = 117.95 °
Cs ×4 at 0.3814 0.1845 0.3384; neighbours 13 O at 3.04–4.03 Å
Fe ×4 at 0.0479 0.7644 0.0031; neighbours 6 O at 1.93–2.10 Å
P ×4 at 0.1366 0.8051 0.2822; neighbours 4 O at 1.50–1.57 Å
P ×4 at 0.2918 0.0217 0.0447; neighbours 4 O at 1.51–1.60 Å
H ×4 at 0.9827 0.9801 0.2085; neighbours 1 O at 0.98 Å
H ×4 at 0.4163 0.7119 0.3621; neighbours 1 O at 1.00 Å
H ×4 at 0.3461 0.9971 0.8928; neighbours 1 O at 1.01 Å
C ×4 at 0.8918 0.5093 0.9705; neighbours 2 O at 1.25 Å, 1 C at 1.54 Å
O ×4 at 0.0597 0.7462 0.1601; neighbours 1 P at 1.50 Å, 1 Fe at 1.96 Å, 1 Cs at 3.59 Å
O ×4 at 0.0402 0.7415 0.3463; neighbours 1 P at 1.51 Å, 1 Fe at 1.97 Å, 1 Cs at 3.13 Å
O ×4 at 0.1062 0.9571 0.2754; neighbours 1 H at 0.98 Å, 1 P at 1.57 Å, 1 Cs at 3.04 Å
O ×4 at 0.3567 0.7994 0.3555; neighbours 1 H at 1.00 Å, 1 P at 1.56 Å, 2 Cs at 3.45–3.96 Å
O ×4 at 0.1469 0.1040 0.0593; neighbours 1 P at 1.51 Å, 1 Fe at 1.93 Å, 1 Cs at 3.25 Å
O ×4 at 0.2727 0.8772 0.0664; neighbours 1 P at 1.53 Å, 1 Fe at 1.96 Å, 1 Cs at 3.14 Å
O ×4 at 0.4925 0.0682 0.1235; neighbours 1 P at 1.52 Å, 2 Cs at 3.46–4.03 Å
O ×4 at 0.2461 0.0389 0.9091; neighbours 1 H at 1.01 Å, 1 P at 1.60 Å, 1 Cs at 3.30 Å
O ×4 at 0.8317 0.6235 0.9449; neighbours 1 C at 1.25 Å, 1 Fe at 2.10 Å, 2 Cs at 3.74–3.91 Å
O ×4 at 0.2054 0.5923 0.0463; neighbours 1 C at 1.25 Å, 1 Fe at 2.08 Å, 1 Cs at 3.07 Å
Volume 229.8 Å³ per formula unit, formation energy -34.89 eV per formula unit

MgV8P12O48
Space group P1 (No. 1), 69 atoms in the conventional cell
Cell: a = 8.263 Å, b = 8.399 Å, c = 11.704 Å, α = 89.20 °, β = 90.00 °, γ = 89.92 °
Mg: neighbours 5 O at 1.94–2.15 Å
V: neighbours 6 O at 1.74–2.10 Å
P: neighbours 4 O at 1.49–1.58 Å
O: neighbours 1 P at 1.49–1.58 Å, 1 V at 1.74–2.10 Å, 0 to 1 Mg at 1.94–2.15 Å
Volume 812.2 Å³ per formula unit, formation energy -168.94 eV per formula unit

Pd5CdP
Space group P4/mmm (No. 123), 7 atoms in the conventional cell
Cell: a = 3.904 Å, c = 6.910 Å
Cd ×1 at 0.0000 0.0000 0.0000; neighbours 12 Pd at 2.76–2.84 Å
P ×1 at 0.5000 0.5000 0.5000; neighbours 8 Pd at 2.40 Å
Pd ×1 at 0.5000 0.5000 0.0000; neighbours 4 Cd at 2.76 Å, 8 Pd at 2.84 Å
Pd ×4 at 0.0000 0.5000 0.7009; neighbours 2 P at 2.40 Å, 7 Pd at 2.76–2.84 Å, 2 Cd at 2.84 Å
Volume 105.3 Å³ per formula unit, formation energy -3.46 eV per formula unit
Same arrangement of atoms: Pt5TlP, Pt5TlAs, Pd5InAs, Pd5HgP

AlFe2O4
Space group Cc (No. 9), 28 atoms in the conventional cell
Cell: a = 5.687 Å, b = 11.319 Å, c = 4.987 Å, β = 118.68 °
Al ×4 at 0.3426 0.5711 0.9377; neighbours 6 O at 1.87–1.99 Å
Fe ×4 at 0.3288 0.3007 0.9346; neighbours 6 O at 1.97–2.12 Å
Fe ×4 at 0.8288 0.4533 0.3720; neighbours 5 O at 2.00–2.18 Å
O ×4 at 0.6055 0.1753 0.9805; neighbours 1 Al at 1.88 Å, 3 Fe at 2.01–2.05 Å
O ×4 at 0.0661 0.1780 0.8839; neighbours 1 Al at 1.87 Å, 3 Fe at 1.97–2.13 Å
O ×4 at 0.1512 0.4431 0.0076; neighbours 2 Al at 1.89–1.94 Å, 2 Fe at 2.00–2.03 Å
O ×4 at 0.5518 0.4410 0.8838; neighbours 2 Al at 1.96–1.99 Å, 3 Fe at 2.00–2.18 Å
Volume 70.4 Å³ per formula unit, formation energy -15.10 eV per formula unit

Mo3WTe2Se4S2
Space group P3m1 (No. 156), 12 atoms in the conventional cell
Cell: a = 3.301 Å, c = 35.263 Å
Te ×1 at 0.0000 0.0000 0.4112; neighbours 3 W at 2.69 Å, 6 Te at 3.30 Å
Te ×1 at 0.0000 0.0000 0.5186; neighbours 3 W at 2.69 Å, 6 Te at 3.30 Å
Mo ×1 at 0.6667 0.3333 0.1016; neighbours 6 Se at 2.52 Å
Mo ×1 at 0.0000 0.0000 0.2781; neighbours 6 S at 2.44 Å
Mo ×1 at 0.0000 0.0000 0.6583; neighbours 6 Se at 2.52 Å
W ×1 at 0.6667 0.3333 0.4649; neighbours 6 Te at 2.69 Å, 6 W at 3.30 Å
Se ×1 at 0.6667 0.3333 0.7053; neighbours 3 Mo at 2.52 Å
Se ×1 at 0.0000 0.0000 0.0547; neighbours 3 Mo at 2.52 Å
Se ×1 at 0.0000 0.0000 0.1486; neighbours 3 Mo at 2.53 Å
Se ×1 at 0.6667 0.3333 0.6113; neighbours 3 Mo at 2.53 Å
S ×1 at 0.6667 0.3333 0.3211; neighbours 3 Mo at 2.44 Å
S ×1 at 0.6667 0.3333 0.2351; neighbours 3 Mo at 2.44 Å
Volume 332.7 Å³ per formula unit, formation energy -7.10 eV per formula unit

Lowest-energy products of mixtures of solids, 0 K

21 HfTe2 + 14 U ⟶ 3 Hf2Te3 + 3 Hf5Te4 + 7 U2Te3   -299 ± 40 kcal/mol
Nd2O3 + ThO2: no products of lower energy found
PbTe + WTe2: no products of lower energy found
YbCl3 + MnCl2: no products of lower energy found

HfTe2 + CdTe: no products of lower energy found
AlF3 + SmF3: no products of lower energy found